Relaxed crystal structures (computed, ±0.05 eV per atom)

MgSc2Ti2O7
Space group Cm (No. 8), 24 atoms in the conventional cell
Cell: a = 6.310 Å, b = 9.074 Å, c = 5.474 Å, β = 95.77 °
Mg ×2 at 0.4393 0.5000 0.0906; neighbours 6 O at 1.99–2.56 Å
Sc ×4 at 0.9940 0.6814 0.0018; neighbours 6 O at 2.06–2.22 Å
Ti ×2 at 0.2330 0.5000 0.5901; neighbours 5 O at 1.78–2.12 Å
Ti ×2 at 0.7787 0.5000 0.4086; neighbours 5 O at 1.93–2.11 Å
O ×4 at 0.3001 0.3502 0.8624; neighbours 1 Mg at 1.99 Å, 1 Ti at 2.03 Å, 2 Sc at 2.06–2.17 Å
O ×2 at 0.0714 0.5000 0.2517; neighbours 2 Ti at 2.02–2.11 Å, 2 Sc at 2.16 Å, 1 Mg at 2.56 Å
O ×2 at 0.4805 0.5000 0.4590; neighbours 2 Ti at 1.78–1.93 Å, 1 Mg at 2.01 Å
O ×2 at 0.9320 0.5000 0.7320; neighbours 2 Ti at 1.93–2.12 Å, 2 Sc at 2.22 Å
O ×4 at 0.6962 0.3459 0.1634; neighbours 1 Ti at 1.97 Å, 2 Sc at 2.10–2.17 Å, 1 Mg at 2.15 Å
Volume 155.9 Å³ per formula unit, formation energy -39.01 eV per formula unit

Mg6FeCo
Space group Amm2 (No. 38), 16 atoms in the conventional cell
Cell: a = 4.709 Å, b = 5.932 Å, c = 10.614 Å
Mg ×4 at 0.5000 0.2624 0.0864; neighbours 2 Fe at 2.78–3.30 Å, 8 Mg at 2.82–3.11 Å, 2 Co at 2.96 Å
Mg ×2 at 0.5000 0.0000 0.3320; neighbours 10 Mg at 2.93–3.05 Å, 2 Fe at 2.97 Å
Mg ×4 at 0.0000 0.7382 0.4126; neighbours 2 Co at 2.75–3.33 Å, 8 Mg at 2.83–3.11 Å, 2 Fe at 2.95 Å
Mg ×2 at 0.0000 0.0000 0.1682; neighbours 10 Mg at 2.93–3.06 Å, 2 Co at 2.97 Å
Fe ×2 at 0.5000 0.5000 0.3120; neighbours 2 Co at 2.69 Å, 10 Mg at 2.78–3.30 Å
Co ×2 at 0.0000 0.5000 0.1899; neighbours 2 Fe at 2.69 Å, 10 Mg at 2.75–3.33 Å
Volume 148.2 Å³ per formula unit, formation energy 1.65 eV per formula unit

Nd3Cr
Space group Immm (No. 71), 8 atoms in the conventional cell
Cell: a = 3.725 Å, b = 5.442 Å, c = 11.278 Å
Nd ×4 at 0.5000 0.0000 0.2153; neighbours 4 Cr at 3.06–4.21 Å, 11 Nd at 3.39–4.86 Å
Nd ×2 at 0.0000 0.0000 0.5000; neighbours 4 Cr at 3.30 Å, 10 Nd at 3.65–3.72 Å
Cr ×2 at 0.0000 0.0000 0.0000; neighbours 12 Nd at 3.06–4.21 Å
Volume 114.3 Å³ per formula unit, formation energy 0.89 eV per formula unit

Na3InZrSiP2O12
Space group Cc (No. 9), 80 atoms in the conventional cell
Cell: a = 15.425 Å, b = 8.977 Å, c = 9.226 Å, β = 123.04 °
Na ×4 at 0.3034 0.6603 0.9480; neighbours 5 O at 2.28–2.55 Å
Na ×4 at 0.0255 0.6140 0.8057; neighbours 8 O at 2.34–2.99 Å
Na ×4 at 0.6642 0.4229 0.1775; neighbours 6 O at 2.31–2.63 Å
Zr ×4 at 0.8963 0.7527 0.9534; neighbours 6 O at 2.00–2.16 Å
In ×4 at 0.0921 0.7429 0.5526; neighbours 6 O at 2.01–2.19 Å
Si ×4 at 0.1380 0.3922 0.7477; neighbours 4 O at 1.60–1.64 Å
P ×4 at 0.9974 0.9549 0.7579; neighbours 4 O at 1.51–1.55 Å
P ×4 at 0.8539 0.3906 0.7681; neighbours 4 O at 1.52–1.55 Å
O ×4 at 0.1483 0.5689 0.7296; neighbours 1 Si at 1.61 Å, 1 In at 2.08 Å, 2 Na at 2.28–2.39 Å
O ×4 at 0.8611 0.5609 0.7967; neighbours 1 P at 1.55 Å, 1 Zr at 2.12 Å, 2 Na at 2.54–2.61 Å
O ×4 at 0.4331 0.5511 0.5936; neighbours 1 P at 1.54 Å, 1 Zr at 2.07 Å, 1 Na at 2.55 Å
O ×4 at 0.5557 0.5480 0.9208; neighbours 1 P at 1.51 Å, 1 In at 2.14 Å, 1 Na at 2.31 Å
O ×4 at 0.7457 0.3418 0.7120; neighbours 1 P at 1.52 Å, 1 In at 2.18 Å, 2 Na at 2.39–2.46 Å
O ×4 at 0.2457 0.3051 0.8083; neighbours 1 Si at 1.63 Å, 1 Zr at 2.00 Å, 1 Na at 2.36 Å
O ×4 at 0.8777 0.3612 0.6291; neighbours 1 P at 1.54 Å, 1 Zr at 2.06 Å, 1 Na at 2.99 Å
O ×4 at 0.1066 0.3808 0.8860; neighbours 1 Si at 1.60 Å, 1 In at 2.01 Å, 1 Na at 2.34 Å
O ×4 at 0.9305 0.3099 0.9373; neighbours 1 P at 1.53 Å, 1 In at 2.16 Å, 2 Na at 2.42–2.96 Å
O ×4 at 0.0502 0.3073 0.5694; neighbours 1 Si at 1.64 Å, 1 Zr at 2.07 Å, 2 Na at 2.36–2.54 Å
O ×4 at 0.0753 0.8620 0.7435; neighbours 1 P at 1.53 Å, 1 In at 2.19 Å, 2 Na at 2.52–2.63 Å
O ×4 at 0.9193 0.8507 0.7628; neighbours 1 P at 1.55 Å, 1 Zr at 2.16 Å, 2 Na at 2.45–2.58 Å
Volume 267.7 Å³ per formula unit, formation energy -55.08 eV per formula unit

Na2O
Space group P1 (No. 1), 102 atoms in the conventional cell
Cell: a = 11.849 Å, b = 11.913 Å, c = 12.494 Å, α = 95.74 °, β = 96.21 °, γ = 92.37 °
Na: neighbours 2 to 5 O at 2.12–3.04 Å
O: neighbours 6 to 8 Na at 2.12–3.04 Å, 0 to 1 O at 1.53–1.55 Å
Volume 51.2 Å³ per formula unit, formation energy -3.72 eV per formula unit

Ti3H2O7
Space group P1 (No. 1), 24 atoms in the conventional cell
Cell: a = 3.750 Å, b = 7.588 Å, c = 9.246 Å, α = 77.82 °, β = 89.36 °, γ = 89.36 °
Ti ×1 at 0.7644 0.4374 0.7867; neighbours 6 O at 1.72–2.37 Å
Ti ×1 at 0.2793 0.5659 0.2077; neighbours 6 O at 1.71–2.26 Å
Ti ×1 at 0.7771 0.3432 0.4799; neighbours 6 O at 1.80–2.27 Å
Ti ×1 at 0.2727 0.6718 0.5116; neighbours 6 O at 1.81–2.25 Å
Ti ×1 at 0.7969 0.2564 0.1824; neighbours 6 O at 1.84–2.12 Å
Ti ×1 at 0.2497 0.7481 0.8119; neighbours 6 O at 1.84–2.05 Å
H ×1 at 0.5968 0.9175 0.1999; neighbours 1 O at 0.98 Å
H ×1 at 0.9995 0.9125 0.2209; neighbours 1 O at 1.00 Å
H ×1 at 0.0252 0.0013 0.9456; neighbours 1 O at 0.97 Å
H ×1 at 0.0176 0.0902 0.7754; neighbours 1 O at 0.99 Å
O ×1 at 0.7778 0.3093 0.9636; neighbours 2 Ti at 1.72–1.98 Å
O ×1 at 0.2723 0.6910 0.0302; neighbours 2 Ti at 1.71–1.98 Å
O ×1 at 0.7833 0.2519 0.6755; neighbours 2 Ti at 1.80–1.91 Å
O ×1 at 0.2817 0.7646 0.3098; neighbours 2 Ti at 1.85–1.94 Å
O ×1 at 0.7816 0.1598 0.3823; neighbours 2 Ti at 1.81–1.84 Å
O ×1 at 0.2673 0.8515 0.6125; neighbours 2 Ti at 1.81–1.84 Å
O ×1 at 0.8111 0.9843 0.1584; neighbours 2 H at 0.98 Å, 1 Ti at 2.12 Å
O ×1 at 0.1427 0.9994 0.8518; neighbours 2 H at 0.97–0.99 Å, 1 Ti at 2.05 Å
O ×1 at 0.7573 0.6889 0.8245; neighbours 3 Ti at 1.90–2.01 Å
O ×1 at 0.2840 0.3080 0.1697; neighbours 3 Ti at 1.87–2.06 Å
O ×1 at 0.7714 0.5982 0.5375; neighbours 4 Ti at 1.95–2.37 Å
O ×1 at 0.2770 0.4208 0.4479; neighbours 4 Ti at 1.97–2.26 Å
O ×1 at 0.7803 0.4955 0.2408; neighbours 4 Ti at 1.96–2.27 Å
O ×1 at 0.2642 0.5121 0.7464; neighbours 4 Ti at 1.97–2.25 Å
Volume 128.6 Å³ per formula unit, formation energy -32.04 eV per formula unit


Crystal structures of ScTiO3 (±3 kJ/mol)

1) P-1, 55.6 Å³ per formula unit, energy above the lowest 0.0 kJ/mol; a = 5.210 Å, b = 5.220 Å, c = 5.536 Å, α = 116.1 °, β = 91.8 °, γ = 119.7 °
   Sc (0.646, 0.289, 0.932): 6 O at 2.03–2.20 Å
   Ti (0.860, 0.716, 0.548): 6 O at 1.95–2.21 Å, 1 Ti at 2.89 Å
   O (0.238, 0.800, 0.741): 2 Ti at 1.95–2.21 Å, 2 Sc at 2.06–2.20 Å
   O (0.952, 0.201, 0.758): 2 Sc at 2.03–2.15 Å, 2 Ti at 2.04–2.09 Å
   O (0.542, 0.503, 0.743): 2 Ti at 2.02–2.12 Å, 2 Sc at 2.05–2.20 Å
2) Pna2_1, 53.6 Å³ per formula unit, energy above the lowest 9.2 kJ/mol; a = 5.348 Å, b = 5.257 Å, c = 7.632 Å
   Sc (0.963, 0.001, 0.275): 6 O at 2.05–2.24 Å
   Ti (0.518, 0.002, 0.497): 6 O at 1.95–2.18 Å
   O (0.408, 0.865, 0.740): 2 Sc at 2.05–2.12 Å, 2 Ti at 2.07–2.12 Å
   O (0.237, 0.792, 0.404): 2 Ti at 2.00–2.07 Å, 2 Sc at 2.08–2.19 Å
   O (0.110, 0.843, 0.044): 2 Ti at 1.95–2.18 Å, 2 Sc at 2.10–2.24 Å


Relaxed crystal structure (±1.2 kcal/mol per atom)

### Sc2ZrTl
Space group Cm (No. 8), 8 atoms in the conventional cell
Cell: a = 11.528 Å, b = 3.286 Å, c = 5.388 Å, β = 116.20 °
Zr ×2 at 0.4853 0.5000 0.0603; neighbours 3 Tl at 3.08–3.33 Å, 8 Sc at 3.09–4.27 Å, 2 Zr at 3.29 Å
Sc ×2 at 0.5158 0.0000 0.5922; neighbours 3 Tl at 3.05–3.24 Å, 6 Sc at 3.14–4.14 Å, 4 Zr at 3.16–3.19 Å
Sc ×2 at 0.7482 0.0000 0.1865; neighbours 4 Tl at 3.03–3.28 Å, 4 Zr at 3.09–4.27 Å, 6 Sc at 3.14–4.14 Å
Tl ×2 at 0.7508 0.5000 0.6611; neighbours 7 Sc at 3.03–3.28 Å, 3 Zr at 3.08–3.33 Å, 2 Tl at 3.29 Å
Volume 91.6 Å³ per formula unit, formation energy -18 kcal/mol


Relaxed crystal structures (±0.05 eV/atom)

K2TlScCl6
Space group Fm-3m (No. 225), 40 atoms in the conventional cell
Cell: a = 10.871 Å
K ×8 at 0.2500 0.7500 0.7500
Sc ×4 at 0.0000 0.5000 0.0000
Tl ×4 at 0.0000 0.5000 0.5000
Cl ×24 at 0.7266 0.0000 0.0000
Volume 321.2 Å³ per formula unit, formation energy -2.045 eV/atom

Li2Mg
Space group I4/mmm (No. 139), 6 atoms in the conventional cell
Cell: a = 3.408 Å, c = 10.405 Å
Li ×4 at 0.5000 0.5000 0.3272
Mg ×2 at 0.5000 0.5000 0.0000
Volume 60.4 Å³ per formula unit, formation energy -0.035 eV/atom

Sr2MgCu3O5
Space group Pm (No. 6), 11 atoms in the conventional cell
Cell: a = 3.472 Å, b = 3.754 Å, c = 11.409 Å, β = 91.48 °
Sr ×1 at 0.6053 0.5000 0.8004
Sr ×1 at 0.6359 0.5000 0.1439
Mg ×1 at 0.2486 0.0000 0.3408
Cu ×1 at 0.1206 0.0000 0.9821
Cu ×1 at 0.0905 0.0000 0.6138
Cu ×1 at 0.7586 0.5000 0.4877
O ×1 at 0.1203 0.0000 0.1716
O ×1 at 0.1105 0.0000 0.8140
O ×1 at 0.1261 0.5000 0.9851
O ×1 at 0.0741 0.5000 0.6195
O ×1 at 0.4577 0.5000 0.3536
Volume 148.6 Å³ per formula unit, formation energy -1.858 eV/atom


Sc2V3Si3
Space group P6_3/mcm (No. 193), 16 atoms in the conventional cell
Cell: a = 7.373 Å, c = 5.382 Å
Sc ×4 at 0.6667 0.3333 0.0000; neighbours 6 Si at 2.67 Å, 2 Sc at 2.69 Å, 6 V at 3.12 Å
V ×6 at 0.7495 0.7495 0.7500; neighbours 5 Si at 2.46–2.85 Å, 4 Sc at 3.12 Å, 6 V at 3.20–3.26 Å
Si ×6 at 0.3786 0.3786 0.7500; neighbours 5 V at 2.46–2.85 Å, 4 Sc at 2.67 Å
Volume 126.7 Å³ per formula unit, formation energy -0.344 eV/atom
Same arrangement of atoms: Zr3Ti2Ga3, Zr2Ti3Si3, Zr3Ti2Si3, Zr2Ti3Sn3

Ca2HfNbO6
Space group Fm-3m (No. 225), 40 atoms in the conventional cell
Cell: a = 8.057 Å
Ca ×8 at 0.2500 0.2500 0.2500; neighbours 12 O at 2.85 Å
Hf ×4 at 0.0000 0.0000 0.0000; neighbours 6 O at 2.04 Å
Nb ×4 at 0.5000 0.5000 0.5000; neighbours 6 O at 1.99 Å
O ×24 at 0.2529 0.5000 0.5000; neighbours 1 Nb at 1.99 Å, 1 Hf at 2.04 Å, 4 Ca at 2.85 Å
Volume 130.8 Å³ per formula unit, formation energy -3.211 eV/atom
Same arrangement of atoms: Ba2TbZrO6, Ba2PrRuO6, Sr2ScVO6, Rb2NaYBr6

MgZrF6
Space group Fm-3m (No. 225), 32 atoms in the conventional cell
Cell: a = 7.939 Å
Mg ×4 at 0.0000 0.5000 0.0000; neighbours 6 F at 1.97 Å
Zr ×4 at 0.0000 0.0000 0.0000; neighbours 6 F at 2.00 Å
F ×24 at 0.7522 0.5000 0.0000; neighbours 1 Mg at 1.97 Å, 1 Zr at 2.00 Å
Volume 125.1 Å³ per formula unit, formation energy -3.947 eV/atom
Same arrangement of atoms: HfTiF6, CaSnO6, CaSnF6, NaUF6

Na6MgHf3Si2P4O24
Space group P1 (No. 1), 120 atoms in the conventional cell
Cell: a = 8.928 Å, b = 8.937 Å, c = 22.246 Å, α = 89.85 °, β = 89.65 °, γ = 60.27 °
Na: neighbours 5 to 8 O at 2.26–3.04 Å
Hf: neighbours 6 O at 1.95–2.20 Å
Mg: neighbours 6 O at 1.96–2.31 Å
Si: neighbours 4 O at 1.57–1.65 Å
P: neighbours 4 O at 1.49–1.58 Å
O: neighbours 0 to 1 P at 1.49–1.58 Å, 0 to 1 Mg at 1.96–2.31 Å, 0 to 3 Na at 2.26–3.04 Å, 0 to 1 Hf at 1.95–2.20 Å, 0 to 1 Si at 1.57–1.65 Å
Volume 513.8 Å³ per formula unit, formation energy -2.986 eV/atom

MoWTe2Se2
Space group P3m1 (No. 156), 12 atoms in the conventional cell
Cell: a = 3.389 Å, c = 37.001 Å
Te ×1 at 0.3333 0.6667 0.3295; neighbours 3 W at 2.70 Å
Te ×1 at 0.6667 0.3333 0.4217; neighbours 3 Mo at 2.69 Å
Te ×1 at 0.6667 0.3333 0.5217; neighbours 3 Mo at 2.69 Å
Te ×1 at 0.3333 0.6667 0.2292; neighbours 3 W at 2.70 Å
Mo ×1 at 0.3333 0.6667 0.0975; neighbours 6 Se at 2.54 Å
Mo ×1 at 0.3333 0.6667 0.4717; neighbours 6 Te at 2.69 Å, 6 Mo at 3.39 Å
W ×1 at 0.6667 0.3333 0.2793; neighbours 6 Te at 2.70 Å, 6 W at 3.39 Å
W ×1 at 0.6667 0.3333 0.6544; neighbours 6 Se at 2.55 Å
Se ×1 at 0.3333 0.6667 0.6985; neighbours 3 W at 2.55 Å
Se ×1 at 0.6667 0.3333 0.0535; neighbours 3 Mo at 2.54 Å
Se ×1 at 0.6667 0.3333 0.1416; neighbours 3 Mo at 2.55 Å
Se ×1 at 0.3333 0.6667 0.6102; neighbours 3 W at 2.55 Å
Volume 184.0 Å³ per formula unit, formation energy -0.416 eV/atom

TbFe3B4O12
Space group R32 (No. 155), 60 atoms in the conventional cell
Cell: a = 9.526 Å, c = 7.526 Å
Tb ×3 at 0.3333 0.6667 0.6667; neighbours 12 O at 2.34–3.15 Å
Fe ×9 at 0.7835 0.6667 0.6667; neighbours 6 O at 1.97–2.03 Å
B ×9 at 0.0000 0.5518 0.5000; neighbours 3 O at 1.37 Å
B ×3 at 0.0000 0.0000 0.5000; neighbours 3 O at 1.37 Å
O ×9 at 0.1443 0.0000 0.5000; neighbours 1 B at 1.37 Å, 2 Fe at 2.01 Å
O ×18 at 0.3084 0.4554 0.4854; neighbours 1 B at 1.37 Å, 1 Fe at 1.97 Å, 1 Tb at 2.34 Å
O ×9 at 0.4080 0.0000 0.5000; neighbours 1 B at 1.37 Å, 2 Fe at 2.03 Å, 2 Tb at 3.15 Å
Volume 197.1 Å³ per formula unit, formation energy -2.513 eV/atom
Same arrangement of atoms: TmAl3B4O12, CeSc3B4O12, GdAl3B4O12, NdFe3B4O12


Crystal structures of MgSc2V2O7 (±1.9 kcal/mol)

1) C2, 146.5 Å³ per formula unit, relative energy 1.6 kcal/mol; a = 6.112 Å, b = 9.379 Å, c = 5.243 Å, β = 102.8 °
   Mg: 5 O at 1.92–2.17 Å
   Sc: 6 O at 2.07–2.30 Å
   V: 5 O at 1.85–2.09 Å
   O: 1 to 2 V at 1.85–2.09 Å, 0 to 1 Mg at 1.92–2.17 Å, 0 to 2 Sc at 2.07–2.30 Å
2) Cm, 151.6 Å³ per formula unit, relative energy 0.0 kcal/mol; a = 6.231 Å, b = 9.073 Å, c = 5.404 Å, β = 97.2 °
   Mg: 6 O at 1.98–2.33 Å
   Sc: 6 O at 2.04–2.17 Å
   V: 5 O at 1.78–2.16 Å
   O: 1 to 2 V at 1.78–2.16 Å, 0 to 2 Sc at 2.04–2.17 Å, 0 to 1 Mg at 1.98–2.33 Å


Relaxed crystal structure (±0.05 eV per atom)

### Sc2V3Si4
Space group P4_12_12 (No. 92), 36 atoms in the conventional cell
Cell: a = 6.613 Å, c = 12.218 Å
Sc ×8 at 0.5015 0.1622 0.0303
V ×4 at 0.8318 0.8318 0.0000
V ×8 at 0.5065 0.6565 0.1265
Si ×8 at 0.7946 0.4601 0.0644
Si ×8 at 0.2035 0.8693 0.0702
Volume 133.6 Å³ per formula unit, formation energy -6.76 eV per formula unit


Crystal structures of Sc7V9O24 (±7 meV/atom)

1) P1, 436.3 Å³ per formula unit, relative energy 0 meV/atom; a = 8.246 Å, b = 8.260 Å, c = 8.298 Å, α = 109.5 °, β = 109.7 °, γ = 108.9 °
   Sc: 6 O at 2.03–2.15 Å
   V: 6 O at 1.96–2.12 Å
   O: 1 to 4 V at 1.96–2.12 Å, 0 to 3 Sc at 2.03–2.15 Å

2) P1, 462.4 Å³ per formula unit, relative energy 239 meV/atom; a = 7.880 Å, b = 8.487 Å, c = 8.516 Å, α = 62.6 °, β = 66.1 °, γ = 78.9 °
   Sc: 5 to 7 O at 1.97–2.93 Å
   V: 5 to 6 O at 1.66–2.32 Å, 0 to 2 V at 2.52–2.87 Å
   O: 1 to 4 V at 1.66–2.32 Å, 0 to 3 Sc at 1.97–2.93 Å